Reactions of SO3 with oxides of group 3 (calculated, ±40 kJ/mol)

| element | reaction | reaction energy per formula unit formed (kJ/mol) |
| --- | --- | --- |
| Sc | Sc2O3 + 3 SO3 → Sc2S3O12 | -556 |
| Y | Y2O3 + 3 SO3 → Y2S3O12 | -666 |
| La | La2O3 + 3 SO3 → La2S3O12 | -705 |

Reactions of La2O3 with oxides of the lanthanides (±1.9 kcal/mol)

element: Sm, Dy, Ho, Er, Tm, Lu
reaction: Sm2O3 + La2O3 = 2 LaSmO3, Dy2O3 + La2O3 = 2 LaDyO3, Ho2O3 + La2O3 = 2 LaHoO3, Er2O3 + La2O3 = 2 LaErO3, Tm2O3 + La2O3 = 2 LaTmO3, Lu2O3 + La2O3 = 2 LaLuO3
energy per formula unit of product (kcal/mol): 5, 1, 0, -1, -2, -1

Reactions of In2O3 with oxides of the alkaline earth metals (±14 kJ/mol)

element  reaction                  reaction energy per formula unit formed (kJ/mol)  change in volume (%)
Ca       2 CaO + In2O3 ⟶ Ca2In2O5  42                                                5.8
Sr       2 SrO + In2O3 ⟶ Sr2In2O5  -10                                               4.4
Ba       2 BaO + In2O3 ⟶ Ba2In2O5  -58                                               1.6

Reactions of Yb2O3 with oxides of the alkali metals (±1.5 kcal/mol)

{"element": "Li", "reaction": "Li2O + Yb2O3 → 2 LiYbO2", "energy per formula unit of product (kcal/mol)": "−1"}
{"element": "Na", "reaction": "Na2O + Yb2O3 → 2 NaYbO2", "energy per formula unit of product (kcal/mol)": "−13"}
{"element": "K", "reaction": "K2O + Yb2O3 → 2 KYbO2", "energy per formula unit of product (kcal/mol)": "−16"}
{"element": "Rb", "reaction": "Rb2O + Yb2O3 → 2 RbYbO2", "energy per formula unit of product (kcal/mol)": "−14"}

Reactions of CO2 with oxides of the lanthanides (±13 kJ/mol)

element  reaction              energy per formula unit of product (kJ/mol)  change in volume (%)
La       La2O3 + CO2 ⟶ La2CO5  −181                                         −7.6
Nd       Nd2O3 + CO2 ⟶ Nd2CO5  −140                                         −15.5
Dy       Dy2O3 + CO2 ⟶ Dy2CO5  −100                                         −16.8

Reactions of SO3 with oxides of the pnictogens (±9 kcal/mol)

| element | reaction | energy per formula unit of product (kcal/mol) |
| --- | --- | --- |
| As | As2O3 + 3 SO3 → As2S3O12 | -35 |
| Sb | Sb2O3 + 3 SO3 → Sb2S3O12 | -72 |
| Bi | Bi2O3 + 3 SO3 → Bi2S3O12 | -110 |

Reactions of B2O3 with oxides of group 12 (±0.18 eV)

- Zn: reaction 3 ZnO + B2O3 ⟶ Zn3B2O6, energy per formula unit of product -0.36 eV
- Cd: reaction 3 CdO + B2O3 ⟶ Cd3B2O6, energy per formula unit of product -0.80 eV
- Hg: reaction 3 HgO + B2O3 ⟶ Hg3B2O6, energy per formula unit of product -0.20 eV

Reactions of Y2O3 with oxides of the 3d metals (±1.9 kcal/mol)

| element | reaction | energy per formula unit of product (kcal/mol) |
| --- | --- | --- |
| Sc | Sc2O3 + Y2O3 → 2 YScO3 | 1 |
| Cr | Cr2O3 + Y2O3 → 2 YCrO3 | -8 |
| Fe | Fe2O3 + Y2O3 → 2 YFeO3 | -5 |